## Lowest-energy products of mixtures of solids, 0 K (computed, machine-learned potential)

AlBr3 + ZrBr4: no products of lower energy found

HoI3 + AlI3: no products of lower energy found